## Relaxed crystal structures (calculated, from a machine-learned potential, ±1.2 kcal/mol per atom)

### V2MnRu
Space group Fm-3m (No. 225), 16 atoms in the conventional cell
Cell: a = 5.892 Å
Mn ×4 at 0.5000 0.0000 0.0000; neighbours 8 V at 2.55 Å, 6 Ru at 2.95 Å
V ×8 at 0.2500 0.2500 0.2500; neighbours 4 Ru at 2.55 Å, 4 Mn at 2.55 Å, 6 V at 2.95 Å
Ru ×4 at 0.0000 0.0000 0.0000; neighbours 8 V at 2.55 Å, 6 Mn at 2.95 Å
Volume 51.1 Å³ per formula unit, formation energy -24 kcal/mol

### WMnRu2
Space group I-4m2 (No. 119), 8 atoms in the conventional cell
Cell: a = 3.754 Å, c = 7.846 Å
Mn ×2 at 0.0000 0.5000 0.2500; neighbours 8 Ru at 2.65–2.71 Å, 4 W at 2.71 Å
Ru ×2 at 0.5000 0.0000 0.2500; neighbours 4 Mn at 2.65 Å, 4 Ru at 2.71 Å, 4 W at 2.71 Å
Ru ×2 at 0.0000 0.0000 0.0000; neighbours 4 W at 2.65 Å, 4 Mn at 2.71 Å, 4 Ru at 2.71 Å
W ×2 at 0.5000 0.5000 0.0000; neighbours 8 Ru at 2.65–2.71 Å, 4 Mn at 2.71 Å, 4 W at 3.75 Å
Volume 55.3 Å³ per formula unit, formation energy 7 kcal/mol

### MnS
Space group F-43m (No. 216), 8 atoms in the conventional cell
Cell: a = 5.613 Å
Mn ×4 at 0.0000 0.5000 0.5000; neighbours 4 S at 2.43 Å
S ×4 at 0.2500 0.7500 0.7500; neighbours 4 Mn at 2.43 Å
Volume 44.2 Å³ per formula unit, formation energy -52 kcal/mol